## Relaxed crystal structures (calculated, ±0.05 eV/atom)

Ba3BiN
Space group P6_3/mmc (No. 194), 10 atoms in the conventional cell
Cell: a = 7.576 Å, c = 6.645 Å
Ba ×6 at 0.1594 0.8406 0.2500; neighbours 2 N at 2.67 Å, 8 Ba at 3.62–3.95 Å, 4 Bi at 3.79–4.03 Å
Bi ×2 at 0.3333 0.6667 0.7500; neighbours 12 Ba at 3.79–4.03 Å
N ×2 at 0.0000 0.0000 0.0000; neighbours 6 Ba at 2.67 Å
Volume 165.1 Å³ per formula unit, formation energy -0.980 eV/atom

Ba2Co2AlF11
Space group P3_2 (No. 145), 48 atoms in the conventional cell
Cell: a = 7.280 Å, c = 14.052 Å
Ba ×3 at 0.5354 0.1911 0.6683; neighbours 12 F at 2.64–3.25 Å
Ba ×3 at 0.1758 0.4948 0.8037; neighbours 11 F at 2.60–3.31 Å
Al ×3 at 0.1644 0.0047 0.8735; neighbours 6 F at 1.73–1.86 Å
Co ×3 at 0.6442 0.9943 0.8845; neighbours 6 F at 1.95–2.23 Å
Co ×3 at 0.8104 0.7706 0.7228; neighbours 6 F at 1.94–2.29 Å
F ×3 at 0.6586 0.0821 0.0210; neighbours 2 Co at 1.99–2.01 Å, 2 Ba at 2.77–2.81 Å
F ×3 at 0.5079 0.6989 0.9249; neighbours 1 Co at 1.95 Å, 2 Ba at 2.66–2.71 Å
F ×3 at 0.0856 0.4255 0.4933; neighbours 1 Al at 1.83 Å, 1 Co at 2.15 Å, 2 Ba at 2.69–2.86 Å
F ×3 at 0.5347 0.2432 0.1798; neighbours 1 Co at 1.97 Å, 3 Ba at 2.71–2.87 Å
F ×3 at 0.9094 0.6336 0.1948; neighbours 1 Al at 1.78 Å, 3 Ba at 2.70–3.17 Å
F ×3 at 0.2617 0.3246 0.0838; neighbours 2 Co at 1.94–1.97 Å, 1 Ba at 2.77 Å
F ×3 at 0.2508 0.9869 0.9861; neighbours 1 Al at 1.73 Å, 2 Ba at 2.60–3.25 Å
F ×3 at 0.0239 0.4803 0.0234; neighbours 1 Co at 1.98 Å, 3 Ba at 2.64–3.26 Å
F ×3 at 0.9859 0.1052 0.9124; neighbours 1 Al at 1.86 Å, 2 Co at 2.15–2.23 Å, 1 Ba at 2.89 Å
F ×3 at 0.9800 0.0823 0.4169; neighbours 1 Al at 1.81 Å, 1 Co at 2.03 Å, 2 Ba at 2.98–3.31 Å
F ×3 at 0.9342 0.7432 0.8688; neighbours 1 Al at 1.80 Å, 1 Co at 2.29 Å, 2 Ba at 2.76–3.22 Å
Volume 215.0 Å³ per formula unit, formation energy -3.433 eV/atom
Same arrangement of atoms: Ba2Mn2AlF11, Ba2AlV2F11, Ba2AlTi2F11

Dy4Ni
Space group I4_1/amd (No. 141), 20 atoms in the conventional cell, origin choice 2
Cell: a = 8.384 Å, c = 7.821 Å
Dy ×16 at 0.7988 0.7500 0.4641; neighbours 2 Ni at 2.60–3.14 Å, 13 Dy at 3.37–4.55 Å
Ni ×4 at 0.5000 0.2500 0.6250; neighbours 8 Dy at 2.60–3.14 Å
Volume 137.5 Å³ per formula unit, formation energy -0.110 eV/atom
Same arrangement of atoms: Dy4Co, Nd4Ru, La4Pt, Sm4Rh

CaH16O10
Space group P1 (No. 1), 54 atoms in the conventional cell
Cell: a = 6.171 Å, b = 6.335 Å, c = 10.654 Å, α = 93.37 °, β = 91.01 °, γ = 91.40 °
Ca ×1 at 0.9965 0.0288 0.2349; neighbours 8 O at 2.39–2.63 Å
Ca ×1 at 0.0251 0.9805 0.7415; neighbours 8 O at 2.41–2.57 Å
H ×1 at 0.7058 0.6845 0.3540; neighbours 1 O at 0.98 Å
H ×1 at 0.8005 0.8553 0.4497; neighbours 1 O at 0.97 Å
H ×1 at 0.1283 0.3174 0.4546; neighbours 1 O at 0.98 Å
H ×1 at 0.0186 0.4829 0.3717; neighbours 1 O at 0.97 Å
H ×1 at 0.3364 0.8148 0.3368; neighbours 1 O at 0.96 Å
H ×1 at 0.3025 0.8914 0.5145; neighbours 1 O at 1.03 Å
H ×1 at 0.5237 0.0758 0.3605; neighbours 1 O at 1.02 Å
H ×1 at 0.6290 0.2951 0.3343; neighbours 1 O at 0.97 Å
H ×1 at 0.1269 0.7028 0.9669; neighbours 1 O at 0.99 Å
H ×1 at 0.2839 0.6361 0.8596; neighbours 1 O at 0.97 Å
H ×1 at 0.9836 0.4220 0.8567; neighbours 1 O at 0.97 Å
H ×1 at 0.8886 0.2921 0.9679; neighbours 1 O at 1.07 Å
H ×1 at 0.6477 0.7399 0.8365; neighbours 1 O at 0.98 Å
H ×1 at 0.5824 0.9740 0.8535; neighbours 1 O at 0.98 Å
H ×1 at 0.3189 0.1182 0.9556; neighbours 1 O at 0.99 Å
H ×1 at 0.3857 0.2571 0.8449; neighbours 1 O at 0.97 Å
H ×1 at 0.0518 0.3994 0.6374; neighbours 1 O at 0.98 Å
H ×1 at 0.2945 0.3413 0.6369; neighbours 1 O at 1.00 Å
H ×1 at 0.7439 0.5688 0.6438; neighbours 1 O at 1.01 Å
H ×1 at 0.9092 0.6496 0.5485; neighbours 1 O at 0.97 Å
H ×1 at 0.5863 0.9896 0.6117; neighbours 1 O at 0.98 Å
H ×1 at 0.7159 0.1365 0.5284; neighbours 1 O at 0.97 Å
H ×1 at 0.3733 0.7235 0.6190; neighbours 1 O at 0.98 Å
H ×1 at 0.7451 0.3488 0.1215; neighbours 1 O at 0.97 Å
H ×1 at 0.2462 0.6254 0.1393; neighbours 1 O at 0.99 Å
H ×1 at 0.0087 0.5446 0.1219; neighbours 1 O at 1.00 Å
H ×1 at 0.4430 0.0293 0.1287; neighbours 1 O at 0.98 Å
H ×1 at 0.3721 0.2644 0.1323; neighbours 1 O at 1.00 Å
H ×1 at 0.6123 0.7221 0.1303; neighbours 1 O at 0.99 Å
H ×1 at 0.7042 0.8707 0.0303; neighbours 1 O at 0.97 Å
H ×1 at 0.3480 0.4667 0.3231; neighbours 1 O at 0.99 Å
H ×1 at 0.6650 0.4073 0.8206; neighbours 1 O at 1.00 Å
O ×1 at 0.8430 0.7486 0.3859; neighbours 2 H at 0.97 Å, 1 Ca at 2.63 Å
O ×1 at 0.1116 0.3617 0.3682; neighbours 2 H at 0.97 Å, 1 Ca at 2.55 Å
O ×1 at 0.2955 0.9498 0.3743; neighbours 1 H at 0.96 Å, 1 Ca at 2.43 Å
O ×1 at 0.6685 0.1555 0.3587; neighbours 2 H at 0.97–1.02 Å, 1 Ca at 2.55 Å
O ×1 at 0.1420 0.6932 0.8747; neighbours 2 H at 0.97–0.99 Å, 1 Ca at 2.49 Å
O ×1 at 0.8915 0.2982 0.8677; neighbours 2 H at 0.97–1.07 Å, 1 Ca at 2.52 Å
O ×1 at 0.7072 0.8818 0.8588; neighbours 2 H at 0.98 Å, 1 Ca at 2.43 Å
O ×1 at 0.3403 0.1142 0.8638; neighbours 2 H at 0.97 Å, 1 Ca at 2.43 Å
O ×1 at 0.1457 0.2785 0.6203; neighbours 2 H at 0.98–1.00 Å, 1 Ca at 2.46 Å
O ×1 at 0.8991 0.6215 0.6365; neighbours 2 H at 0.97–1.01 Å, 1 Ca at 2.57 Å
O ×1 at 0.7343 0.0369 0.5938; neighbours 2 H at 0.97 Å, 1 Ca at 2.41 Å
O ×1 at 0.3172 0.8648 0.6084; neighbours 2 H at 0.98–1.03 Å, 1 Ca at 2.41 Å
O ×1 at 0.8902 0.3026 0.1029; neighbours 1 H at 0.97 Å, 1 Ca at 2.39 Å
O ×1 at 0.0985 0.6794 0.1258; neighbours 2 H at 0.99 Å, 1 Ca at 2.54 Å
O ×1 at 0.3177 0.1165 0.1128; neighbours 2 H at 0.98–1.00 Å, 1 Ca at 2.46 Å
O ×1 at 0.6748 0.8657 0.1196; neighbours 2 H at 0.97–0.99 Å, 1 Ca at 2.49 Å
O ×1 at 0.4890 0.5259 0.2974; neighbours 1 H at 0.99 Å, 1 O at 1.47 Å
O ×1 at 0.5310 0.4888 0.8051; neighbours 1 H at 1.00 Å, 1 O at 1.48 Å
O ×1 at 0.5104 0.4863 0.6666; neighbours 1 O at 1.48 Å
O ×1 at 0.4756 0.5029 0.1593; neighbours 1 O at 1.47 Å
Volume 207.8 Å³ per formula unit, formation energy -1.217 eV/atom